## Crystal structures (computed, from a machine-learned potential, ±0.03 eV per atom)

### Cs3YO3
Space group P2_1/c (No. 14), 28 atoms in the conventional cell
Cell: a = 8.078 Å, b = 7.492 Å, c = 12.108 Å, β = 94.44 °
Cs ×4; neighbours 5 O at 2.88–4.01 Å
Cs ×4; neighbours 7 O at 2.91–3.91 Å
Cs ×4; neighbours 5 O at 2.82–3.44 Å
Y ×4; neighbours 4 O at 2.10–2.20 Å
O ×4; neighbours 1 Y at 2.11 Å, 6 Cs at 2.91–3.44 Å
O ×4; neighbours 2 Y at 2.19 Å, 5 Cs at 2.91–3.91 Å
O ×4; neighbours 1 Y at 2.10 Å, 6 Cs at 2.82–4.01 Å
Volume 182.6 Å³ per formula unit, formation energy -15.34 eV per formula unit

### K3TlCl6O2
Space group P1 (No. 1), 84 atoms in the conventional cell
Cell: a = 14.193 Å, b = 14.206 Å, c = 14.330 Å, α = 113.75 °, β = 114.27 °, γ = 99.99 °
K: neighbours 0 to 8 O at 2.69–3.53 Å, 2 to 8 Cl at 3.01–3.71 Å
Tl: neighbours 5 to 6 Cl at 2.38–2.79 Å
Cl: neighbours 0 to 1 Tl at 2.38–2.79 Å, 0 to 5 K at 3.01–3.71 Å
O: neighbours 0 to 2 O at 1.20–1.27 Å, 0 to 3 K at 2.69–3.53 Å
Volume 314.7 Å³ per formula unit, formation energy -15.32 eV per formula unit